Crystal structures (calculated, machine-learned potential, ±0.07 eV per atom)

### LiV2O3F
Space group Pna2_1 (No. 33), 28 atoms in the conventional cell
Cell: a = 10.008 Å, b = 4.839 Å, c = 5.765 Å
Li ×4; neighbours 3 O at 1.78–1.94 Å, 1 F at 1.90 Å
V ×4; neighbours 5 O at 1.92–2.02 Å, 1 F at 2.18 Å
V ×4; neighbours 4 O at 1.94–2.14 Å, 2 F at 2.06–2.12 Å
O ×4; neighbours 1 Li at 1.94 Å, 3 V at 1.95–2.02 Å
O ×4; neighbours 1 Li at 1.78 Å, 3 V at 1.92–1.98 Å
O ×4; neighbours 1 Li at 1.89 Å, 3 V at 1.94–2.14 Å
F ×4; neighbours 1 Li at 1.90 Å, 3 V at 2.06–2.18 Å
Volume 69.8 Å³ per formula unit, formation energy −18.29 eV per formula unit

---

### FeBP2NO9
Space group P2_1/c (No. 14), 56 atoms in the conventional cell
Cell: a = 9.023 Å, b = 8.534 Å, c = 9.403 Å, β = 101.40 °
Fe ×4; neighbours 6 O at 1.83–2.20 Å
B ×4; neighbours 4 O at 1.44–1.48 Å
P ×4; neighbours 4 O at 1.52–1.54 Å
P ×4; neighbours 4 O at 1.50–1.55 Å
N ×4
O ×4; neighbours 1 B at 1.44 Å, 1 P at 1.52 Å
O ×4; neighbours 1 P at 1.53 Å, 1 Fe at 1.84 Å
O ×4; neighbours 1 P at 1.55 Å, 1 Fe at 1.83 Å
O ×4; neighbours 1 P at 1.52 Å, 1 Fe at 1.86 Å
O ×4; neighbours 1 B at 1.48 Å, 1 Fe at 2.20 Å
O ×4; neighbours 1 P at 1.50 Å, 1 Fe at 1.95 Å
O ×4; neighbours 1 P at 1.54 Å, 1 Fe at 1.86 Å
O ×4; neighbours 1 B at 1.45 Å, 1 P at 1.54 Å
O ×4; neighbours 1 B at 1.47 Å, 1 P at 1.54 Å
Volume 177.4 Å³ per formula unit, formation energy −20.78 eV per formula unit

---

### CaCuW2O7
Space group P-1 (No. 2), 66 atoms in the conventional cell
Cell: a = 8.611 Å, b = 9.980 Å, c = 11.114 Å, α = 83.76 °, β = 85.01 °, γ = 88.34 °
Ca ×2; neighbours 6 O at 2.33–2.41 Å
Ca ×2; neighbours 6 O at 2.27–2.44 Å
Ca ×2; neighbours 8 O at 2.36–2.80 Å
Cu ×2; neighbours 2 O at 1.88–1.89 Å
Cu ×2; neighbours 3 O at 1.85–2.28 Å
Cu ×2; neighbours 2 O at 1.98–2.16 Å, 1 W at 2.53 Å
W ×2; neighbours 5 O at 1.74–2.07 Å
W ×2; neighbours 4 O at 1.75–1.81 Å
W ×2; neighbours 4 O at 1.80–2.11 Å, 1 Cu at 2.53 Å
W ×2; neighbours 5 O at 1.76–2.08 Å
W ×2; neighbours 5 O at 1.74–2.59 Å
W ×2; neighbours 5 O at 1.74–2.03 Å
O ×2; neighbours 1 W at 1.79 Å, 1 Cu at 2.16 Å, 1 Ca at 2.40 Å
O ×2; neighbours 1 W at 1.84 Å, 1 Cu at 1.89 Å, 1 Ca at 2.41 Å
O ×2; neighbours 2 W at 1.83–1.99 Å
O ×2; neighbours 1 W at 1.74 Å, 1 Ca at 2.29 Å
O ×2; neighbours 1 W at 1.80 Å, 2 Ca at 2.40 Å
O ×2; neighbours 1 W at 1.76 Å, 1 Ca at 2.34 Å
O ×2; neighbours 2 W at 1.83–2.11 Å, 1 Ca at 2.49 Å
O ×2; neighbours 1 W at 1.74 Å, 1 Ca at 2.27 Å
O ×2; neighbours 1 W at 1.76 Å, 1 Cu at 2.28 Å, 1 Ca at 2.29 Å
O ×2; neighbours 1 W at 1.80 Å, 2 Ca at 2.41–2.46 Å
O ×2; neighbours 2 W at 1.91–2.07 Å, 1 Ca at 2.27 Å
O ×2; neighbours 2 W at 1.83–2.59 Å, 1 Cu at 1.92 Å, 1 Ca at 2.41 Å
O ×2; neighbours 2 W at 1.81–2.08 Å
O ×2; neighbours 1 W at 1.79 Å, 1 Cu at 1.98 Å, 1 Ca at 2.44 Å
O ×2; neighbours 2 W at 1.81–2.03 Å
O ×2; neighbours 2 W at 1.93–2.03 Å, 1 Ca at 2.36 Å
O ×2; neighbours 1 W at 1.78 Å, 2 Ca at 2.33–2.80 Å
O ×2; neighbours 1 W at 1.77 Å, 1 Cu at 1.88 Å
O ×2; neighbours 1 Cu at 1.85 Å, 1 W at 1.87 Å, 1 Ca at 2.35 Å
O ×2; neighbours 1 W at 1.74 Å, 1 Ca at 2.39 Å
O ×2; neighbours 1 W at 1.75 Å, 1 Ca at 2.36 Å
Volume 157.6 Å³ per formula unit, formation energy −23.57 eV per formula unit

---

### SnO2
Space group P3m1 (No. 156), 36 atoms in the conventional cell
Cell: a = 6.317 Å, c = 14.993 Å
Sn ×3; neighbours 6 O at 2.00–2.27 Å
Sn ×3; neighbours 6 O at 2.06–2.11 Å
Sn ×1; neighbours 6 O at 2.03–2.13 Å
Sn ×1; neighbours 6 O at 2.05–2.11 Å
Sn ×3; neighbours 6 O at 2.05–2.09 Å
Sn ×1; neighbours 4 O at 1.89–1.97 Å
O ×3; neighbours 2 Sn at 2.00 Å
O ×1; neighbours 3 Sn at 2.07 Å
O ×3; neighbours 3 Sn at 2.06–2.13 Å
O ×3; neighbours 3 Sn at 2.03–2.10 Å
O ×1; neighbours 4 Sn at 1.89–2.27 Å
O ×1; neighbours 3 Sn at 2.10 Å
O ×3; neighbours 3 Sn at 2.07–2.11 Å
O ×3; neighbours 3 Sn at 2.05–2.11 Å
O ×1; neighbours 3 Sn at 2.08 Å
O ×1; neighbours 3 Sn at 2.08 Å
O ×3; neighbours 3 Sn at 1.97–2.09 Å
O ×1; neighbours 3 Sn at 2.05 Å
Volume 43.2 Å³ per formula unit, formation energy −4.92 eV per formula unit

---

### Co5SbO8
Space group C2/c (No. 15), 56 atoms in the conventional cell
Cell: a = 10.359 Å, b = 5.936 Å, c = 10.226 Å, β = 108.19 °
Co ×8; neighbours 4 O at 1.94–2.02 Å
Co ×4; neighbours 6 O at 2.04–2.12 Å
Co ×4; neighbours 6 O at 2.02–2.11 Å
Co ×4; neighbours 6 O at 1.92–1.98 Å
Sb ×4; neighbours 6 O at 1.96–2.00 Å
O ×8; neighbours 4 Co at 1.92–2.04 Å
O ×8; neighbours 3 Co at 1.96–2.11 Å, 1 Sb at 2.00 Å
O ×8; neighbours 1 Sb at 1.96 Å, 3 Co at 1.97–2.09 Å
O ×8; neighbours 3 Co at 1.98–2.12 Å, 1 Sb at 2.00 Å
Volume 149.4 Å³ per formula unit, formation energy −19.46 eV per formula unit

---

### U3Fe2Si7
Space group Cmmm (No. 65), 24 atoms in the conventional cell
Cell: a = 3.987 Å, b = 24.274 Å, c = 4.004 Å
U ×2; neighbours 12 Si at 2.83–2.90 Å, 2 Fe at 3.11 Å, 4 U at 3.99–4.00 Å
U ×4; neighbours 10 Si at 2.97–3.10 Å, 4 Fe at 3.13 Å, 6 U at 3.78–4.00 Å
Fe ×4; neighbours 5 Si at 2.24–2.28 Å, 5 U at 3.11–3.13 Å
Si ×4; neighbours 1 Fe at 2.28 Å, 2 Si at 2.42 Å, 6 U at 2.97–3.04 Å
Si ×4; neighbours 2 Fe at 2.24 Å, 4 U at 2.90–3.09 Å
Si ×4; neighbours 2 Fe at 2.24 Å, 4 U at 2.89–3.10 Å
Si ×2; neighbours 4 U at 2.83 Å
Volume 193.8 Å³ per formula unit, formation energy −6.16 eV per formula unit

---

### LiLa4FeO8
Space group C2/m (No. 12), 28 atoms in the conventional cell
Cell: a = 5.302 Å, b = 12.883 Å, c = 5.302 Å, β = 90.62 °
Li ×2; neighbours 6 O at 1.89–2.32 Å
La ×4; neighbours 9 O at 2.41–2.71 Å
La ×4; neighbours 9 O at 2.35–2.71 Å
Fe ×2; neighbours 6 O at 1.84–2.28 Å
O ×4; neighbours 1 Li at 2.32 Å, 5 La at 2.35–2.71 Å
O ×4; neighbours 1 Fe at 2.28 Å, 5 La at 2.41–2.70 Å
O ×4; neighbours 1 Fe at 1.87 Å, 1 Li at 1.90 Å, 4 La at 2.55–2.59 Å
O ×4; neighbours 1 Fe at 1.84 Å, 1 Li at 1.89 Å, 4 La at 2.57 Å
Volume 181.0 Å³ per formula unit, formation energy −44.88 eV per formula unit

---

### AlN7I3
Space group P2_1/c (No. 14), 44 atoms in the conventional cell
Cell: a = 5.504 Å, b = 12.866 Å, c = 10.838 Å, β = 112.32 °
Al ×4; neighbours 4 N at 1.85–1.93 Å
I ×4; neighbours 4 N at 1.98–2.28 Å, 2 I at 3.21–3.30 Å
I ×4; neighbours 2 N at 2.02–2.08 Å, 2 I at 3.15–3.18 Å
I ×4; neighbours 2 N at 2.09–2.37 Å, 2 I at 3.15–3.18 Å
N ×4; neighbours 1 Al at 1.90 Å, 2 I at 2.02–2.37 Å
N ×4; neighbours 1 Al at 1.85 Å, 2 I at 2.08 Å
N ×4; neighbours 1 N at 1.20 Å
N ×4; neighbours 1 N at 1.16 Å
N ×4; neighbours 1 Al at 1.93 Å, 2 I at 2.00–2.28 Å
N ×4; neighbours 1 Al at 1.89 Å, 2 I at 1.98–2.12 Å
N ×4; neighbours 2 N at 1.16–1.20 Å
Volume 177.5 Å³ per formula unit, formation energy 12.73 eV per formula unit